## Li3Cr3GaO8 polymorphs (computed, machine-learned potential, ±2 kcal/mol)

A) P1, 138.6 Å³ per formula unit, energy above the lowest 0.0 kcal/mol; a = 5.113 Å, b = 5.803 Å, c = 10.351 Å, α = 105.4 °, β = 94.7 °, γ = 107.9 °
   Li: 6 O at 2.05–2.25 Å
   Cr: 6 O at 1.82–2.02 Å
   Ga: 6 O at 1.94–2.10 Å
   O: 2 to 3 Cr at 1.82–2.02 Å, 2 to 3 Li at 2.05–2.25 Å, 0 to 1 Ga at 1.94–2.10 Å
B) P1, 138.5 Å³ per formula unit, energy above the lowest 0.6 kcal/mol; a = 5.803 Å, b = 6.448 Å, c = 7.760 Å, α = 86.1 °, β = 78.2 °, γ = 77.1 °
   Li: 6 O at 2.06–2.29 Å
   Cr: 6 O at 1.86–2.02 Å
   Ga: 6 O at 1.95–2.06 Å
   O: 0 to 1 Ga at 1.95–2.06 Å, 2 to 3 Cr at 1.86–2.02 Å, 2 to 3 Li at 2.06–2.29 Å